Relaxed crystal structure (computed, ±0.7 kcal/mol per atom)

CaAl2O4
Space group P2_1/m (No. 11), 14 atoms in the conventional cell
Cell: a = 5.541 Å, b = 3.751 Å, c = 7.029 Å, β = 101.36 °
Ca ×2 at 0.7689 0.2500 0.5725; neighbours 7 O at 2.33–2.46 Å
Al ×2 at 0.6536 0.2500 0.1289; neighbours 6 O at 1.87–1.99 Å
Al ×2 at 0.1557 0.2500 0.1120; neighbours 6 O at 1.87–1.90 Å
O ×2 at 0.5571 0.7500 0.6933; neighbours 2 Al at 1.87 Å, 3 Ca at 2.33–2.45 Å
O ×2 at 0.6420 0.7500 0.0718; neighbours 4 Al at 1.87–1.94 Å
O ×2 at 0.0424 0.7500 0.6969; neighbours 2 Al at 1.88–1.90 Å, 3 Ca at 2.34–2.46 Å
O ×2 at 0.8566 0.2500 0.9254; neighbours 4 Al at 1.89–1.99 Å, 1 Ca at 2.43 Å
Volume 71.6 Å³ per formula unit, formation energy -561 kcal/mol

---

Relaxed crystal structures (±3 kJ/mol per atom)

Ca2Al2O5
Space group Ima2 (No. 46), 36 atoms in the conventional cell
Cell: a = 14.343 Å, b = 5.394 Å, c = 5.210 Å
Ca ×8 at 0.8927 0.5245 0.0036; neighbours 8 O at 2.31–2.77 Å
Al ×4 at 0.0000 0.0000 0.9968; neighbours 6 O at 1.88–2.05 Å
Al ×4 at 0.7500 0.4255 0.5459; neighbours 4 O at 1.74–1.79 Å
O ×8 at 0.5105 0.2478 0.2476; neighbours 2 Al at 1.88 Å, 4 Ca at 2.40–2.47 Å
O ×4 at 0.7500 0.3636 0.8828; neighbours 2 Al at 1.78 Å, 2 Ca at 2.31 Å
O ×8 at 0.8586 0.5564 0.4817; neighbours 2 Al at 1.74–2.05 Å, 3 Ca at 2.32–2.77 Å
Volume 100.8 Å³ per formula unit, formation energy -2986 kJ/mol

CaAl2O12
Space group P1 (No. 1), 90 atoms in the conventional cell
Cell: a = 6.968 Å, b = 12.984 Å, c = 13.918 Å, α = 65.93 °, β = 80.47 °, γ = 77.10 °
Ca: neighbours 7 to 9 O at 2.19–3.10 Å
Al: neighbours 4 to 7 O at 1.67–2.27 Å
O: neighbours 0 to 2 O at 1.20–1.56 Å, 0 to 2 Al at 1.67–2.27 Å, 0 to 2 Ca at 2.19–3.10 Å
Volume 186.1 Å³ per formula unit, formation energy -1757 kJ/mol

Ca4Al6O13
Space group I-43m (No. 217), 46 atoms in the conventional cell
Cell: a = 8.783 Å
Ca ×8 at 0.3458 0.6542 0.3458; neighbours 4 O at 2.26–2.35 Å
Al ×12 at 0.5000 0.0000 0.7500; neighbours 4 O at 1.75 Å
O ×2 at 0.5000 0.5000 0.5000; neighbours 4 Ca at 2.35 Å
O ×24 at 0.6401 0.9108 0.6401; neighbours 2 Al at 1.75 Å, 1 Ca at 2.26 Å
Volume 338.8 Å³ per formula unit, formation energy -7582 kJ/mol